## Polymorphs of SrCuLaSe3 (calculated, ±0.9 kcal/mol)

A) Pnma, 148.0 Å³ per formula unit, energy above the lowest 0.2 kcal/mol; a = 8.509 Å, b = 4.148 Å, c = 16.775 Å
   Sr (0.261, 0.250, 0.033): 7 Se at 3.07–3.25 Å
   La (0.089, 0.250, 0.787): 8 Se at 3.05–4.03 Å
   Cu (0.124, 0.250, 0.364): 4 Se at 2.43–2.48 Å
   Se (0.185, 0.250, 0.219): 1 Cu at 2.48 Å, 4 La at 3.05–3.12 Å, 1 Sr at 3.19 Å
   Se (0.014, 0.250, 0.607): 2 Cu at 2.43 Å, 3 Sr at 3.08–3.18 Å, 2 La at 3.09–4.03 Å
   Se (0.389, 0.250, 0.422): 1 Cu at 2.46 Å, 2 La at 3.07 Å, 3 Sr at 3.07–3.25 Å
B) Pnma, 148.0 Å³ per formula unit, energy above the lowest 0.0 kcal/mol; a = 8.428 Å, b = 4.253 Å, c = 16.510 Å
   Sr (0.590, 0.750, 0.215): 8 Se at 3.08–4.04 Å
   La (0.755, 0.750, 0.959): 7 Se at 2.98–3.18 Å
   Cu (0.621, 0.750, 0.635): 4 Se at 2.47 Å
   Se (0.880, 0.750, 0.565): 1 Cu at 2.47 Å, 3 La at 2.98–3.18 Å, 2 Sr at 3.27 Å
   Se (0.680, 0.750, 0.781): 1 Cu at 2.47 Å, 1 La at 3.00 Å, 4 Sr at 3.08–3.12 Å
   Se (0.509, 0.750, 0.403): 2 Cu at 2.47 Å, 3 La at 3.05–3.12 Å, 2 Sr at 3.19–4.04 Å

## Polymorphs of SrCuO2 (±7 meV/atom)

1) R-3m, 74.0 Å³ per formula unit, energy above the lowest 258 meV/atom; a = 3.821 Å, c = 17.564 Å
   Sr (0.000, 0.000, 0.500): 6 O at 2.51 Å
   Cu (0.333, 0.667, 0.667): 2 O at 1.73 Å
   O (0.333, 0.667, 0.568): 1 Cu at 1.73 Å, 3 Sr at 2.51 Å
2) P4/mmm, 52.1 Å³ per formula unit, energy above the lowest 18 meV/atom; a = 3.905 Å, c = 3.415 Å
   Sr (0.500, 0.500, 0.500): 8 O at 2.59 Å
   Cu (0.000, 0.000, 0.000): 4 O at 1.95 Å
   O (0.000, 0.500, 0.000): 2 Cu at 1.95 Å, 4 Sr at 2.59 Å
3) Cmcm, 56.3 Å³ per formula unit, energy above the lowest 0 meV/atom; a = 3.553 Å, b = 16.267 Å, c = 3.897 Å
   Sr (0.000, 0.331, 0.250): 7 O at 2.48–2.64 Å
   Cu (0.500, 0.439, 0.750): 4 O at 1.90–1.95 Å
   O (0.000, 0.179, 0.250): 1 Cu at 1.91 Å, 5 Sr at 2.48–2.64 Å
   O (0.000, 0.056, 0.750): 3 Cu at 1.90–1.95 Å, 2 Sr at 2.56 Å

## Polymorphs of SrEr2O4

1) C2/m, 112.8 Å³ per formula unit, relative energy 104 meV/atom; a = 12.746 Å, b = 3.415 Å, c = 5.741 Å, β = 115.5 °
   Sr (0.500, 0.000, 0.500): 6 O at 2.48–2.58 Å
   Er (0.717, 0.500, 0.214): 6 O at 2.18–2.41 Å
   O (0.655, 0.500, 0.517): 3 Er at 2.20–2.41 Å, 2 Sr at 2.58 Å
   O (0.853, 0.500, 0.043): 3 Er at 2.18–2.33 Å, 1 Sr at 2.48 Å

2) Amm2, 107.4 Å³ per formula unit, relative energy 109 meV/atom; a = 3.360 Å, b = 5.727 Å, c = 11.162 Å
   Sr (0.000, 0.000, 0.768): 6 O at 2.41–2.58 Å
   Er (0.500, 0.500, 0.551): 6 O at 2.25–2.31 Å
   Er (0.000, 0.000, 0.447): 6 O at 2.22–2.30 Å
   O (0.000, 0.255, 0.596): 3 Er at 2.22–2.25 Å, 1 Sr at 2.41 Å
   O (0.500, 0.749, 0.388): 3 Er at 2.30 Å, 2 Sr at 2.58 Å

3) Pnma, 99.7 Å³ per formula unit, relative energy 0 meV/atom; a = 9.998 Å, b = 3.374 Å, c = 11.822 Å
   Sr (0.253, 0.250, 0.150): 8 O at 2.59–2.85 Å
   Er (0.578, 0.750, 0.110): 6 O at 2.20–2.33 Å
   Er (0.576, 0.750, 0.612): 6 O at 2.23–2.30 Å
   O (0.485, 0.750, 0.784): 3 Er at 2.20–2.23 Å, 2 Sr at 2.74–2.85 Å
   O (0.625, 0.250, 0.980): 3 Er at 2.29–2.33 Å, 2 Sr at 2.59 Å
   O (0.211, 0.250, 0.827): 3 Er at 2.24–2.28 Å, 2 Sr at 2.71 Å
   O (0.425, 0.250, 0.577): 3 Er at 2.23–2.30 Å, 2 Sr at 2.60 Å

## Polymorphs of SrEu3

A) Pm-3m, 199.2 Å³ per formula unit, energy above the lowest 0 meV/atom
   Sr: 12 Eu at 4.13 Å
   Eu: 8 Eu at 4.13 Å, 4 Sr at 4.13 Å
B) I4/mmm, 199.2 Å³ per formula unit, energy above the lowest 0 meV/atom
   Sr: 12 Eu at 4.13 Å
   Eu: 8 Eu at 4.13 Å, 4 Sr at 4.13 Å
   Eu: 4 Sr at 4.13 Å, 8 Eu at 4.13 Å
C) P6_3/mmc, 199.2 Å³ per formula unit, energy above the lowest 3 meV/atom
   Sr: 12 Eu at 4.13 Å
   Eu: 8 Eu at 4.10–4.17 Å, 4 Sr at 4.13 Å
D) Fm-3m, 194.7 Å³ per formula unit, energy above the lowest 2 meV/atom
   Sr: 14 Eu at 3.98–4.60 Å
   Eu: 10 Eu at 3.98–4.60 Å, 4 Sr at 3.98 Å
   Eu: 8 Eu at 3.98 Å, 6 Sr at 4.60 Å

## Polymorphs of SrEuBiSbO6 (±1.5 kcal/mol)

a) F-43m, 149.1 Å³ per formula unit, energy above the lowest 25.3 kcal/mol
   Sr: 12 O at 2.98 Å
   Eu: 12 O at 2.98 Å
   Bi: 6 O at 2.25 Å
   Sb: 6 O at 1.96 Å
   O: 1 Sb at 1.96 Å, 1 Bi at 2.25 Å, 2 Eu at 2.98 Å, 2 Sr at 2.98 Å
b) P-1, 144.6 Å³ per formula unit, energy above the lowest 0.0 kcal/mol
   Sr: 8 O at 2.49–2.97 Å
   Eu: 8 O at 2.48–2.97 Å
   Bi: 6 O at 2.32–2.34 Å
   Sb: 6 O at 1.99 Å
   O: 1 Sb at 1.99 Å, 1 Bi at 2.32–2.34 Å, 1 to 2 Eu at 2.48–2.97 Å, 1 to 2 Sr at 2.49–2.97 Å
c) P222, 146.4 Å³ per formula unit, energy above the lowest 9.6 kcal/mol
   Sr: 8 O at 2.51–3.05 Å
   Eu: 8 to 12 O at 2.51–3.04 Å
   Bi: 6 O at 2.30 Å
   Sb: 6 O at 1.98 Å
   O: 1 Sb at 1.98 Å, 1 Bi at 2.30 Å, 1 to 2 Eu at 2.51–3.04 Å, 1 to 2 Sr at 2.51–3.05 Å

## Polymorphs of SrEuDyNbO6

A) F-43m, 143.8 Å³ per formula unit, relative energy 11.6 kcal/mol; a = 8.316 Å
   Sr: 12 O at 2.94 Å
   Eu: 12 O at 2.94 Å
   Dy: 6 O at 2.19 Å
   Nb: 6 O at 1.97 Å
   O: 1 Nb at 1.97 Å, 1 Dy at 2.19 Å, 2 Sr at 2.94 Å, 2 Eu at 2.94 Å

B) P222, 140.8 Å³ per formula unit, relative energy 0.0 kcal/mol; a = 8.257 Å, b = 8.259 Å, c = 8.261 Å
   Sr: 12 O at 2.51–3.33 Å
   Eu: 8 to 12 O at 2.52–2.98 Å
   Dy: 6 O at 2.22 Å
   Nb: 6 O at 1.99 Å
   O: 1 Nb at 1.99 Å, 1 Dy at 2.22 Å, 1 to 3 Sr at 2.51–3.33 Å, 1 to 2 Eu at 2.52–2.98 Å